# Relaxed crystal structure (computed, from a machine-learned potential, ±0.03 eV/atom)

### CsSO4
Space group P2_1/c (No. 14), 24 atoms in the conventional cell
Cell: a = 6.401 Å, b = 8.229 Å, c = 9.826 Å, β = 125.60 °
Cs ×4 at 0.9104 0.3785 0.6447; neighbours 12 O at 3.04–3.71 Å
S ×4 at 0.4220 0.1363 0.6332; neighbours 4 O at 1.43–1.66 Å
O ×4 at 0.4094 0.9804 0.5212; neighbours 1 O at 1.48 Å, 1 S at 1.66 Å, 3 Cs at 3.39–3.71 Å
O ×4 at 0.3342 0.2748 0.5229; neighbours 1 S at 1.44 Å, 4 Cs at 3.21–3.65 Å
O ×4 at 0.2478 0.0776 0.6688; neighbours 1 S at 1.43 Å, 2 Cs at 3.04–3.20 Å
O ×4 at 0.6884 0.1456 0.7740; neighbours 1 S at 1.44 Å, 3 Cs at 3.05–3.11 Å
Volume 105.2 Å³ per formula unit, formation energy -1.696 eV/atom